## Crystal structure (calculated, ±1.2 kcal/mol per atom)

Sr3Nb2N4
Space group C2/c (No. 15), 36 atoms in the conventional cell
Cell: a = 16.871 Å, b = 8.215 Å, c = 6.108 Å, β = 110.32 °
Sr ×8 at 0.6391 0.3496 0.8568; neighbours 4 N at 2.53–2.69 Å
Sr ×4 at 0.0000 0.7531 0.2500; neighbours 2 N at 2.70 Å
Nb ×8 at 0.7902 0.3907 0.6077; neighbours 4 N at 1.95–2.07 Å, 1 Nb at 2.77 Å
N ×8 at 0.6645 0.3313 0.4569; neighbours 2 Nb at 2.06 Å, 3 Sr at 2.63–2.70 Å
N ×8 at 0.8013 0.4140 0.9355; neighbours 2 Nb at 1.95 Å, 2 Sr at 2.53–2.66 Å
Volume 198.5 Å³ per formula unit, formation energy -170 kcal/mol

## Crystal structures (±0.7 kcal/mol per atom)

TlSbSe2
Space group P2_1 (No. 4), 16 atoms in the conventional cell
Cell: a = 9.087 Å, b = 4.057 Å, c = 12.532 Å, β = 110.59 °
Tl ×2 at 0.8122 0.7542 0.3610; neighbours 7 Se at 3.06–3.59 Å
Tl ×2 at 0.4427 0.7578 0.1440; neighbours 7 Se at 2.98–3.59 Å
Sb ×2 at 0.3099 0.7536 0.3845; neighbours 5 Se at 2.58–3.03 Å
Sb ×2 at 0.9191 0.7591 0.1129; neighbours 5 Se at 2.59–2.99 Å
Se ×2 at 0.4381 0.7552 0.6040; neighbours 3 Sb at 2.58–3.03 Å, 4 Tl at 3.19–3.59 Å
Se ×2 at 0.1575 0.2566 0.1070; neighbours 3 Sb at 2.59–2.99 Å, 2 Tl at 3.19 Å
Se ×2 at 0.7081 0.2569 0.1093; neighbours 2 Sb at 2.77 Å, 5 Tl at 2.98–3.59 Å
Se ×2 at 0.1031 0.2549 0.3800; neighbours 2 Sb at 2.75 Å, 3 Tl at 3.06–3.28 Å
Volume 108.1 Å³ per formula unit, formation energy -31 kcal/mol

CaMg6FeO8
Space group P4/mmm (No. 123), 16 atoms in the conventional cell
Cell: a = 4.333 Å, c = 8.506 Å
Ca ×1 at 0.5000 0.5000 0.0000; neighbours 6 O at 2.17–2.24 Å
Mg ×1 at 0.0000 0.0000 0.0000; neighbours 6 O at 2.13–2.17 Å
Mg ×1 at 0.0000 0.0000 0.5000; neighbours 6 O at 2.12–2.17 Å
Mg ×4 at 0.0000 0.5000 0.7431; neighbours 6 O at 2.07–2.19 Å
Fe ×1 at 0.5000 0.5000 0.5000; neighbours 6 O at 2.02–2.17 Å
O ×2 at 0.5000 0.5000 0.7370; neighbours 1 Fe at 2.02 Å, 4 Mg at 2.17 Å, 1 Ca at 2.24 Å
O ×2 at 0.0000 0.0000 0.7495; neighbours 6 Mg at 2.12–2.17 Å
O ×2 at 0.0000 0.5000 0.0000; neighbours 2 Ca at 2.17 Å, 4 Mg at 2.17–2.19 Å
O ×2 at 0.0000 0.5000 0.5000; neighbours 4 Mg at 2.07–2.17 Å, 2 Fe at 2.17 Å
Volume 159.7 Å³ per formula unit, formation energy -1050 kcal/mol
Same arrangement of atoms: NaMg6LaO8, Mg6CuCrO8, Mg6NiMnO8, Mg6CdNiO8

Pb
Space group I4/mcm (No. 140), 12 atoms in the conventional cell
Cell: a = 7.541 Å, c = 6.561 Å
Pb ×8 at 0.3507 0.8507 0.0000; neighbours 5 Pb at 3.18–3.31 Å
Pb ×4 at 0.0000 0.0000 0.2500; neighbours 10 Pb at 3.28–3.31 Å
Volume 31.1 Å³ per formula unit, formation energy 2 kcal/mol

CuErO3
Space group Pm-3m (No. 221), 5 atoms in the conventional cell
Cell: a = 3.726 Å
Er ×1 at 0.0000 0.0000 0.0000; neighbours 12 O at 2.63 Å
Cu ×1 at 0.5000 0.5000 0.5000; neighbours 6 O at 1.86 Å
O ×3 at 0.5000 0.5000 0.0000; neighbours 2 Cu at 1.86 Å, 4 Er at 2.63 Å
Volume 51.7 Å³ per formula unit, formation energy -233 kcal/mol
Same arrangement of atoms: PbVO3, PmTiO3, AcGaO3, RbSrCl3